## Lowest-energy products of mixtures of solids, 0 K (calculated)

3 CuCl2 + Ir → 3 CuCl + IrCl3   −10 ± 19 kJ/mol
GeI4 + 2 Ca → Ge + 2 CaI2   −915 ± 13 kJ/mol
BeBr2 + Rh: no products of lower energy found
HfBr4 + ThBr4: no products of lower energy found
VCl5 + PdCl2: no products of lower energy found
CrN + LaN: no products of lower energy found
SrTe + MnTe: no products of lower energy found
SrTe + Pu: no products of lower energy found

* * *

5 CuCl2 + 2 Ta = 5 Cu + 2 TaCl5   -654 ± 30 kJ/mol
3 PbO2 + OsO2 = OsO4 + Pb3O4   -35 ± 19 kJ/mol

* * *

## Polymorphs of CuCl3O2 (±7 meV/atom)

1) P2_1/c, 120.1 Å³ per formula unit, relative energy 0 meV/atom; a = 9.303 Å, b = 7.399 Å, c = 7.021 Å, β = 96.3 °
   Cu: 1 O at 1.87 Å, 4 Cl at 2.27–2.85 Å
   Cl: 0 to 1 O at 1.56–1.64 Å, 0 to 3 Cu at 2.27–2.85 Å
   O: 1 Cl at 1.56–1.64 Å, 0 to 1 Cu at 1.87 Å

2) Pc, 127.5 Å³ per formula unit, relative energy 114 meV/atom; a = 5.809 Å, b = 10.601 Å, c = 8.930 Å, β = 111.9 °
   Cu: 4 Cl at 2.11–2.21 Å
   Cl: 1 to 2 Cu at 2.11–2.21 Å
   O: 0 to 2 O at 1.25–1.27 Å